## Crystal structure (calculated, from a machine-learned potential, ±5 kJ/mol per atom)

### CaAl2HSi2O9
Space group C2/m (No. 12), 60 atoms in the conventional cell
Cell: a = 8.830 Å, b = 5.764 Å, c = 12.798 Å, β = 90.34 °
Ca ×4 at 0.6782 0.0000 0.2513; neighbours 7 O at 2.34–2.90 Å
Al ×4 at 0.7500 0.2500 0.0000; neighbours 6 O at 1.85–1.93 Å
Al ×4 at 0.2500 0.7500 0.5000; neighbours 6 O at 1.86–1.95 Å
Si ×4 at 0.9771 0.0000 0.6306; neighbours 4 O at 1.61–1.65 Å
Si ×4 at 0.0195 0.0000 0.1322; neighbours 4 O at 1.61–1.65 Å
H ×4 at 0.4612 0.0000 0.0697; neighbours 1 O at 0.96 Å
O ×8 at 0.6159 0.2655 0.1177; neighbours 1 Si at 1.61 Å, 1 Al at 1.92 Å, 1 Ca at 2.36 Å
O ×8 at 0.3735 0.7291 0.6180; neighbours 1 Si at 1.61 Å, 1 Al at 1.86 Å, 1 Ca at 2.34 Å
O ×4 at 0.3540 0.0000 0.0562; neighbours 1 H at 0.96 Å, 2 Al at 1.85 Å
O ×4 at 0.6403 0.0000 0.5563; neighbours 2 Al at 1.88 Å
O ×4 at 0.9482 0.0000 0.2511; neighbours 2 Si at 1.65 Å, 1 Ca at 2.38 Å
O ×4 at 0.8614 0.0000 0.0642; neighbours 1 Si at 1.64 Å, 2 Al at 1.93 Å, 1 Ca at 2.90 Å
O ×4 at 0.1337 0.0000 0.5629; neighbours 1 Si at 1.64 Å, 2 Al at 1.95 Å, 1 Ca at 2.89 Å
Volume 162.8 Å³ per formula unit, formation energy -4307 kJ/mol

* * *

## Ca4Al6SO16 polymorphs (±4 kcal/mol)

a) I-43m, 403.3 Å³ per formula unit, relative energy 28.7 kcal/mol
   Ca: 7 O at 2.32–2.94 Å
   Al: 4 O at 1.73 Å
   S: 4 O at 1.48 Å
   O: 0 to 2 Al at 1.73 Å, 1 to 2 Ca at 2.32–2.94 Å, 0 to 1 S at 1.48 Å
b) Aem2, 384.7 Å³ per formula unit, relative energy 0.0 kcal/mol
   Ca: 6 to 8 O at 2.25–3.11 Å
   Al: 4 O at 1.72–1.77 Å
   S: 4 O at 1.45–1.48 Å
   O: 0 to 2 Al at 1.72–1.77 Å, 1 to 3 Ca at 2.25–3.11 Å, 0 to 1 S at 1.45–1.48 Å
c) I-43m, 372.6 Å³ per formula unit, relative energy 19.7 kcal/mol
   Ca: 6 O at 2.26–2.82 Å
   Al: 4 O at 1.75 Å
   S: 4 O at 1.47 Å
   O: 0 to 2 Al at 1.75 Å, 1 to 3 Ca at 2.26–2.82 Å, 0 to 1 S at 1.47 Å
d) Pcc2, 387.9 Å³ per formula unit, relative energy 0.5 kcal/mol
   Ca: 6 to 7 O at 2.25–3.07 Å
   Al: 4 O at 1.73–1.77 Å
   S: 4 O at 1.46–1.49 Å
   O: 0 to 1 S at 1.46–1.49 Å, 1 to 2 Ca at 2.25–3.07 Å, 0 to 2 Al at 1.73–1.77 Å
e) I-4, 393.7 Å³ per formula unit, relative energy 4.8 kcal/mol
   Ca: 6 O at 2.29–2.98 Å
   Al: 4 O at 1.73–1.76 Å
   S: 4 O at 1.47 Å
   O: 0 to 2 Al at 1.73–1.76 Å, 1 to 2 Ca at 2.29–2.98 Å, 0 to 1 S at 1.47 Å